## Crystal structures of NaSrLaWO6 (computed, ±1.5 kcal/mol)

1) Pnnn, 142.4 Å³ per formula unit, relative energy 0.0 kcal/mol
   Na: 4 O at 2.34–2.47 Å
   Sr: 8 to 12 O at 2.57–3.22 Å
   La: 6 O at 2.34–2.40 Å
   W: 6 O at 1.91–1.94 Å
   O: 1 W at 1.91–1.94 Å, 1 La at 2.34–2.40 Å, 0 to 1 Na at 2.34–2.47 Å, 1 to 2 Sr at 2.57–3.22 Å

2) F-43m, 128.9 Å³ per formula unit, relative energy 7.2 kcal/mol
   Na: 6 O at 2.11 Å
   Sr: 12 O at 2.84 Å
   La: 12 O at 2.84 Å
   W: 6 O at 1.90 Å
   O: 1 W at 1.90 Å, 1 Na at 2.11 Å, 2 La at 2.84 Å, 2 Sr at 2.84 Å

3) F-43m, 152.5 Å³ per formula unit, relative energy 22.0 kcal/mol
   Na: 12 O at 3.01 Å
   Sr: 12 O at 3.01 Å
   La: 6 O at 2.33 Å
   W: 6 O at 1.91 Å
   O: 1 W at 1.91 Å, 1 La at 2.33 Å, 2 Sr at 3.01 Å, 2 Na at 3.01 Å

---

## Crystal structures of NaSrMg14 (±10 kJ/mol)

a) P-6m2, 401.1 Å³ per formula unit, relative energy 0.0 kJ/mol; a = 6.642 Å, c = 10.499 Å
   Na: 12 Mg at 3.22–3.32 Å
   Sr: 12 Mg at 3.32–3.35 Å
   Mg: 10 to 12 Mg at 3.17–3.46 Å, 0 to 2 Na at 3.22–3.32 Å, 0 to 2 Sr at 3.32–3.35 Å
b) Amm2, 399.9 Å³ per formula unit, relative energy 5.9 kJ/mol; a = 10.606 Å, b = 6.473 Å, c = 11.652 Å
   Na: 2 Sr at 3.24 Å, 10 Mg at 3.25–3.41 Å
   Sr: 2 Na at 3.24 Å, 10 Mg at 3.33–3.43 Å
   Mg: 8 to 12 Mg at 3.13–3.41 Å, 0 to 2 Na at 3.25–3.41 Å, 0 to 2 Sr at 3.33–3.43 Å

---

## Crystal structures of NaSrN (±7 meV/atom)

a) Pnma, 57.9 Å³ per formula unit, energy above the lowest 0 meV/atom
   Na: 4 N at 2.60–3.04 Å
   Sr: 4 N at 2.60–2.68 Å
   N: 4 Sr at 2.60–2.68 Å, 4 Na at 2.60–3.04 Å
b) P6_3mc, 58.3 Å³ per formula unit, energy above the lowest 123 meV/atom
   Na: 3 N at 2.51 Å
   Sr: 3 N at 2.54 Å
   N: 3 Na at 2.51 Å, 3 Sr at 2.54 Å

---

## Crystal structures of NaSrPrBiO6

A) F-43m, 150.4 Å³ per formula unit, relative energy 71 meV/atom; a = 8.442 Å
   Na: 12 O at 2.99 Å
   Sr: 12 O at 2.99 Å
   Pr: 6 O at 2.16 Å
   Bi: 6 O at 2.06 Å
   O: 1 Bi at 2.06 Å, 1 Pr at 2.16 Å, 2 Na at 2.99 Å, 2 Sr at 2.99 Å
B) Pnnn, 143.3 Å³ per formula unit, relative energy 0 meV/atom; a = 8.244 Å, b = 8.331 Å, c = 8.348 Å
   Na: 4 O at 2.40–2.51 Å
   Sr: 8 to 12 O at 2.59–3.19 Å
   Pr: 6 O at 2.19 Å
   Bi: 6 O at 2.08 Å
   O: 1 Bi at 2.08 Å, 1 Pr at 2.19 Å, 1 to 2 Sr at 2.59–3.19 Å, 0 to 1 Na at 2.40–2.51 Å

---

## Crystal structures of NaSrPrSbO6

a) Pnnn, 136.0 Å³ per formula unit, energy above the lowest 0 meV/atom
   Na: 4 O at 2.43–2.50 Å
   Sr: 12 O at 2.57–3.37 Å
   Pr: 6 O at 2.19 Å
   Sb: 6 O at 1.98 Å
   O: 1 Sb at 1.98 Å, 1 Pr at 2.19 Å, 0 to 1 Na at 2.43–2.50 Å, 2 Sr at 2.57–3.37 Å
b) F-43m, 141.0 Å³ per formula unit, energy above the lowest 44 meV/atom
   Na: 12 O at 2.92 Å
   Sr: 12 O at 2.92 Å
   Pr: 6 O at 2.17 Å
   Sb: 6 O at 1.96 Å
   O: 1 Sb at 1.96 Å, 1 Pr at 2.17 Å, 2 Sr at 2.92 Å, 2 Na at 2.92 Å

---

## Crystal structures of NaSrTbBiO6 (±1.5 kcal/mol)

a) F-43m, 144.0 Å³ per formula unit, energy above the lowest 13.6 kcal/mol
   Na: 12 O at 2.94 Å
   Sr: 12 O at 2.94 Å
   Tb: 6 O at 2.11 Å
   Bi: 6 O at 2.05 Å
   O: 1 Bi at 2.05 Å, 1 Tb at 2.11 Å, 2 Na at 2.94 Å, 2 Sr at 2.94 Å

b) Pnnn, 138.2 Å³ per formula unit, energy above the lowest 0.0 kcal/mol
   Na: 4 O at 2.41–2.49 Å
   Sr: 8 to 12 O at 2.57–3.13 Å
   Tb: 6 O at 2.13 Å
   Bi: 6 O at 2.07 Å
   O: 1 Bi at 2.07 Å, 1 Tb at 2.13 Å, 1 to 2 Sr at 2.57–3.13 Å, 0 to 1 Na at 2.41–2.49 Å